# Crystal structures (calculated, ±0.05 eV/atom)

### Ag5CuAs3O11
Space group P-1 (No. 2), 40 atoms in the conventional cell
Cell: a = 5.838 Å, b = 8.972 Å, c = 10.319 Å, α = 97.16 °, β = 90.87 °, γ = 92.64 °
Cu ×1 at 0.5000 0.0000 0.5000; neighbours 4 O at 1.94–2.00 Å
Cu ×1 at 0.0000 0.0000 0.0000; neighbours 4 O at 1.93 Å
Ag ×2 at 0.7946 0.3229 0.6568; neighbours 5 O at 2.38–2.53 Å
Ag ×2 at 0.7144 0.3376 0.3115; neighbours 5 O at 2.29–2.65 Å
Ag ×2 at 0.4487 0.9893 0.8298; neighbours 4 O at 2.26–2.52 Å
Ag ×2 at 0.7485 0.6741 0.1668; neighbours 5 O at 2.35–2.76 Å
Ag ×2 at 0.7459 0.6450 0.8692; neighbours 5 O at 2.34–2.49 Å
As ×2 at 0.7268 0.6809 0.5210; neighbours 4 O at 1.65–1.77 Å
As ×2 at 0.2582 0.7054 0.0129; neighbours 4 O at 1.68–1.71 Å
As ×2 at 0.9544 0.9648 0.6891; neighbours 4 O at 1.66–1.76 Å
O ×2 at 0.3548 0.6106 0.1315; neighbours 1 As at 1.68 Å, 3 Ag at 2.34–2.38 Å
O ×2 at 0.5044 0.2127 0.4819; neighbours 1 As at 1.69 Å, 1 Cu at 1.94 Å, 2 Ag at 2.51–2.53 Å
O ×2 at 0.3235 0.4315 0.3658; neighbours 1 As at 1.66 Å, 3 Ag at 2.38–2.52 Å
O ×2 at 0.9586 0.1861 0.9265; neighbours 1 As at 1.71 Å, 1 Cu at 1.94 Å, 1 Ag at 2.36 Å
O ×2 at 0.7166 0.0513 0.6533; neighbours 1 As at 1.68 Å, 1 Cu at 2.00 Å, 2 Ag at 2.45–2.52 Å
O ×2 at 0.0348 0.1960 0.4263; neighbours 2 As at 1.76 Å, 1 Ag at 2.65 Å
O ×2 at 0.4776 0.8226 0.9757; neighbours 1 As at 1.70 Å, 3 Ag at 2.26–2.47 Å
O ×2 at 0.1592 0.5907 0.8811; neighbours 1 As at 1.68 Å, 3 Ag at 2.29–2.49 Å
O ×2 at 0.8168 0.5985 0.3799; neighbours 1 As at 1.65 Å, 3 Ag at 2.39–2.41 Å
O ×2 at 0.2030 0.0566 0.6723; neighbours 1 As at 1.66 Å, 2 Ag at 2.31–2.76 Å
O ×2 at 0.9305 0.8898 0.8301; neighbours 1 As at 1.68 Å, 1 Cu at 1.93 Å, 1 Ag at 2.48 Å
Volume 267.8 Å³ per formula unit, formation energy -0.981 eV/atom

### KMg6Sb
Space group Pm (No. 6), 8 atoms in the conventional cell
Cell: a = 6.163 Å, b = 5.086 Å, c = 8.318 Å, β = 111.47 °
K ×1 at 0.1978 0.5000 0.4005; neighbours 2 Sb at 3.54 Å, 8 Mg at 3.69–3.82 Å
Mg ×1 at 0.6779 0.5000 0.8490; neighbours 1 Sb at 2.96 Å, 8 Mg at 3.04–3.26 Å, 1 K at 3.82 Å
Mg ×1 at 0.1726 0.5000 0.8505; neighbours 1 Sb at 2.96 Å, 8 Mg at 3.04–3.26 Å, 1 K at 3.80 Å
Mg ×1 at 0.8141 0.0000 0.1134; neighbours 6 Mg at 2.99–3.26 Å, 2 Sb at 3.04 Å, 2 K at 3.69 Å
Mg ×1 at 0.2995 0.0000 0.1144; neighbours 6 Mg at 2.99–3.26 Å, 2 Sb at 3.03 Å, 2 K at 3.69 Å
Mg ×1 at 0.3745 0.0000 0.7463; neighbours 8 Mg at 3.08–3.26 Å, 2 K at 3.69 Å
Mg ×1 at 0.8769 0.0000 0.7509; neighbours 8 Mg at 3.06–3.19 Å
Sb ×1 at 0.5868 0.5000 0.1749; neighbours 6 Mg at 2.96–3.04 Å, 2 K at 3.54 Å
Volume 242.6 Å³ per formula unit, formation energy 0.021 eV/atom

### MgFe8O8F8
Space group Pm (No. 6), 25 atoms in the conventional cell
Cell: a = 9.586 Å, b = 3.097 Å, c = 9.601 Å, β = 92.04 °
Mg ×1 at 0.2440 0.0000 0.0160; neighbours 6 F at 1.89–2.05 Å
Fe ×1 at 0.9473 0.5000 0.0042; neighbours 3 O at 1.86–1.90 Å, 3 F at 2.13–2.25 Å
Fe ×1 at 0.9796 0.5000 0.4941; neighbours 6 O at 1.93–2.13 Å
Fe ×1 at 0.7673 0.0000 0.2534; neighbours 3 O at 1.85–1.92 Å, 3 F at 2.12 Å
Fe ×1 at 0.7844 0.0000 0.7307; neighbours 3 O at 1.88–1.90 Å, 3 F at 2.05–2.21 Å
Fe ×1 at 0.5003 0.5000 0.4916; neighbours 3 O at 1.89–1.94 Å, 3 F at 2.03–2.12 Å
Fe ×1 at 0.5288 0.5000 0.9840; neighbours 6 F at 1.96–2.16 Å
Fe ×1 at 0.2187 0.0000 0.3987; neighbours 4 O at 1.82–1.98 Å
Fe ×1 at 0.2774 0.0000 0.6916; neighbours 3 O at 1.89–1.92 Å, 1 F at 2.20 Å
O ×1 at 0.8897 0.0000 0.4065; neighbours 3 Fe at 1.85–1.95 Å
O ×1 at 0.8870 0.0000 0.9039; neighbours 3 Fe at 1.90 Å
O ×1 at 0.8304 0.5000 0.1547; neighbours 3 Fe at 1.86–1.92 Å
O ×1 at 0.8620 0.5000 0.6535; neighbours 3 Fe at 1.88–1.93 Å
O ×1 at 0.4137 0.0000 0.4037; neighbours 3 Fe at 1.87–1.94 Å
O ×1 at 0.3769 0.5000 0.6412; neighbours 3 Fe at 1.89 Å
O ×1 at 0.1344 0.5000 0.3408; neighbours 3 Fe at 1.82–2.13 Å
O ×1 at 0.1127 0.0000 0.5722; neighbours 4 Fe at 1.92–2.13 Å
F ×1 at 0.6493 0.5000 0.3459; neighbours 3 Fe at 2.03–2.13 Å
F ×1 at 0.6557 0.5000 0.8282; neighbours 3 Fe at 1.96–2.21 Å
F ×1 at 0.5991 0.0000 0.1037; neighbours 3 Fe at 2.03–2.12 Å
F ×1 at 0.6202 0.0000 0.5884; neighbours 3 Fe at 2.05–2.12 Å
F ×1 at 0.4008 0.0000 0.8893; neighbours 1 Mg at 1.97 Å, 3 Fe at 2.16–2.20 Å
F ×1 at 0.3451 0.5000 0.0986; neighbours 2 Mg at 1.98 Å, 1 Fe at 2.11 Å
F ×1 at 0.1562 0.5000 0.9046; neighbours 2 Mg at 2.05 Å, 1 Fe at 2.25 Å
F ×1 at 0.0690 0.0000 0.1005; neighbours 1 Mg at 1.89 Å, 2 Fe at 2.13 Å
Volume 284.9 Å³ per formula unit, formation energy -2.129 eV/atom

### CoP4O12
Space group P-1 (No. 2), 34 atoms in the conventional cell
Cell: a = 4.979 Å, b = 9.855 Å, c = 10.434 Å, α = 73.21 °, β = 85.70 °, γ = 83.84 °
Co ×1 at 0.0000 0.0000 0.5000; neighbours 6 O at 1.94–2.01 Å
Co ×1 at 0.0000 0.5000 0.0000; neighbours 6 O at 1.94–2.01 Å
P ×2 at 0.8037 0.7769 0.3602; neighbours 4 O at 1.48–1.57 Å
P ×2 at 0.4946 0.9450 0.6935; neighbours 4 O at 1.49–1.60 Å
P ×2 at 0.7995 0.3562 0.7938; neighbours 4 O at 1.45–1.64 Å
P ×2 at 0.4594 0.7134 0.9451; neighbours 4 O at 1.49–1.60 Å
O ×2 at 0.6166 0.3833 0.6853; neighbours 1 P at 1.45 Å
O ×2 at 0.6904 0.3903 0.0937; neighbours 1 P at 1.49 Å, 1 Co at 2.01 Å
O ×2 at 0.5702 0.8939 0.3030; neighbours 2 P at 1.57–1.60 Å
O ×2 at 0.0099 0.1761 0.5600; neighbours 1 P at 1.48 Å, 1 Co at 2.01 Å
O ×2 at 0.3216 0.9128 0.5975; neighbours 1 P at 1.49 Å, 1 Co at 1.94 Å
O ×2 at 0.3138 0.7525 0.0717; neighbours 2 P at 1.58–1.61 Å
O ×2 at 0.2447 0.3188 0.0375; neighbours 1 P at 1.49 Å, 1 Co at 2.01 Å
O ×2 at 0.4091 0.8675 0.8417; neighbours 2 P at 1.56–1.60 Å
O ×2 at 0.3125 0.3549 0.5378; neighbours 1 P at 1.56 Å
O ×2 at 0.0694 0.2544 0.7689; neighbours 2 P at 1.54–1.64 Å
O ×2 at 0.9042 0.4756 0.8316; neighbours 1 P at 1.50 Å, 1 Co at 1.94 Å
O ×2 at 0.7912 0.9203 0.6687; neighbours 1 P at 1.49 Å, 1 Co at 1.97 Å
Volume 243.4 Å³ per formula unit, formation energy -1.999 eV/atom

### Ni6Sm3Al2H9
Space group Im-3m (No. 229), 80 atoms in the conventional cell
Cell: a = 9.261 Å
Sm ×12 at 0.5000 0.5000 0.2300; neighbours 10 H at 2.13–3.15 Å
Al ×8 at 0.2500 0.2500 0.7500; neighbours 2 H at 1.84 Å
Ni ×24 at 0.8399 0.8399 0.5000; neighbours 3 H at 1.70–2.10 Å
H ×16 at 0.3644 0.3644 0.6356; neighbours 1 Al at 1.84 Å, 3 Sm at 2.17 Å
H ×12 at 0.7500 0.5000 0.0000; neighbours 4 Ni at 1.70 Å, 4 Sm at 3.15 Å
H ×6 at 0.0000 0.0000 0.5000; neighbours 4 Ni at 2.10 Å, 2 Sm at 2.13 Å
H ×2 at 0.5000 0.5000 0.5000; neighbours 6 Sm at 2.50 Å
Volume 198.5 Å³ per formula unit, formation energy -0.382 eV/atom

### Li2Cr2O7
Space group P-1 (No. 2), 44 atoms in the conventional cell
Cell: a = 7.691 Å, b = 8.250 Å, c = 9.932 Å, α = 85.95 °, β = 69.02 °, γ = 64.39 °
Li ×2 at 0.5827 0.7847 0.2674; neighbours 4 O at 1.95–2.03 Å
Li ×2 at 0.2437 0.9252 0.7425; neighbours 6 O at 2.04–2.26 Å
Li ×2 at 0.1950 0.7821 0.2502; neighbours 6 O at 2.05–2.44 Å
Li ×2 at 0.3067 0.3823 0.2332; neighbours 5 O at 2.01–2.25 Å
Cr ×2 at 0.7265 0.4239 0.0615; neighbours 4 O at 1.61–1.75 Å
Cr ×2 at 0.1940 0.5896 0.5586; neighbours 4 O at 1.61–1.81 Å
Cr ×2 at 0.8294 0.8575 0.9549; neighbours 4 O at 1.60–1.78 Å
Cr ×2 at 0.2376 0.1148 0.4366; neighbours 4 O at 1.61–1.77 Å
O ×2 at 0.7453 0.8976 0.1315; neighbours 1 Cr at 1.64 Å, 2 Li at 1.97–2.04 Å
O ×2 at 0.5709 0.6285 0.1330; neighbours 1 Cr at 1.61 Å, 2 Li at 1.97–2.44 Å
O ×2 at 0.2555 0.7302 0.6112; neighbours 1 Cr at 1.61 Å, 1 Li at 2.09 Å
O ×2 at 0.2716 0.9345 0.3526; neighbours 1 Cr at 1.63 Å, 2 Li at 2.03–2.05 Å
O ×2 at 0.6223 0.2899 0.1349; neighbours 1 Cr at 1.62 Å, 2 Li at 2.06–2.17 Å
O ×2 at 0.0450 0.6407 0.9047; neighbours 2 Cr at 1.75–1.78 Å
O ×2 at 0.9049 0.0059 0.8723; neighbours 1 Cr at 1.63 Å, 2 Li at 2.08–2.26 Å
O ×2 at 0.4586 0.1175 0.3931; neighbours 1 Cr at 1.61 Å, 1 Li at 2.08 Å
O ×2 at 0.2783 0.3982 0.6231; neighbours 1 Cr at 1.61 Å, 1 Li at 1.95 Å
O ×2 at 0.2729 0.5659 0.3822; neighbours 1 Cr at 1.63 Å, 2 Li at 2.06–2.14 Å
O ×2 at 0.9150 0.6841 0.6225; neighbours 2 Cr at 1.77–1.81 Å, 1 Li at 2.05 Å
O ×2 at 0.6620 0.8421 0.9035; neighbours 1 Cr at 1.60 Å, 1 Li at 2.25 Å
O ×2 at 0.2208 0.5875 0.1135; neighbours 1 Cr at 1.64 Å, 2 Li at 2.01–2.07 Å
O ×2 at 0.8730 0.8816 0.3897; neighbours 1 Cr at 1.62 Å, 2 Li at 2.09–2.16 Å
Volume 132.0 Å³ per formula unit, formation energy -1.879 eV/atom